Relaxed crystal structures (computed, machine-learned potential, ±1.2 kcal/mol per atom)

MgZnNi4O8
Space group Cm (No. 8), 28 atoms in the conventional cell
Cell: a = 10.148 Å, b = 5.615 Å, c = 5.961 Å, β = 123.42 °
Mg ×2 at 0.8390 0.0000 0.5606; neighbours 4 O at 1.92–2.01 Å
Zn ×2 at 0.5002 0.0000 0.5058; neighbours 6 O at 2.09–2.13 Å
Ni ×4 at 0.7503 0.2531 0.9906; neighbours 6 O at 1.87–2.13 Å
Ni ×2 at 0.9944 0.5000 0.9921; neighbours 6 O at 1.84–1.92 Å
Ni ×2 at 0.5312 0.5000 0.0699; neighbours 5 O at 1.92–2.17 Å
O ×4 at 0.9949 0.7249 0.2210; neighbours 3 Ni at 1.86–2.08 Å, 1 Zn at 2.09 Å
O ×4 at 0.9996 0.7436 0.7724; neighbours 3 Ni at 1.91–2.17 Å, 1 Mg at 2.01 Å, 1 Zn at 2.10 Å
O ×2 at 0.7497 0.0000 0.7816; neighbours 2 Ni at 1.89 Å, 1 Mg at 1.97 Å, 1 Zn at 2.13 Å
O ×2 at 0.7198 0.0000 0.1742; neighbours 3 Ni at 1.92 Å, 1 Mg at 1.92 Å
O ×2 at 0.7773 0.5000 0.8068; neighbours 3 Ni at 1.84–1.88 Å
O ×2 at 0.7540 0.5000 0.2034; neighbours 3 Ni at 1.87–1.94 Å, 1 Zn at 2.13 Å
Volume 141.7 Å³ per formula unit, formation energy -441 kcal/mol

CuClO
Space group P2_1/c (No. 14), 12 atoms in the conventional cell
Cell: a = 6.126 Å, b = 6.209 Å, c = 5.285 Å, β = 113.72 °
Cu ×4 at 0.4586 0.3819 0.7076; neighbours 3 O at 1.85–1.94 Å, 3 Cl at 2.17–2.70 Å
Cl ×4 at 0.1860 0.0728 0.3667; neighbours 3 Cu at 2.17–2.70 Å
O ×4 at 0.6094 0.1483 0.9614; neighbours 3 Cu at 1.85–1.94 Å
Volume 46.0 Å³ per formula unit, formation energy -28 kcal/mol

Ba3Ga2S6
Space group C2/c (No. 15), 44 atoms in the conventional cell
Cell: a = 9.030 Å, b = 14.330 Å, c = 8.992 Å, β = 91.57 °
Ba ×4 at 0.5000 0.5374 0.7500; neighbours 8 S at 3.10–3.39 Å
Ba ×8 at 0.4045 0.8619 0.9924; neighbours 8 S at 3.10–4.11 Å
Ga ×8 at 0.8176 0.1626 0.4290; neighbours 4 S at 2.23–2.37 Å
S ×8 at 0.7243 0.8087 0.1681; neighbours 2 Ga at 2.30–2.37 Å, 4 Ba at 3.34–4.11 Å
S ×8 at 0.3201 0.9524 0.6698; neighbours 1 Ga at 2.23 Å, 4 Ba at 3.19–3.25 Å
S ×8 at 0.5627 0.6414 0.4557; neighbours 1 Ga at 2.24 Å, 4 Ba at 3.10–3.21 Å
Volume 290.8 Å³ per formula unit, formation energy -464 kcal/mol

NaZnTi3P3S3O24
Space group P1 (No. 1), 105 atoms in the conventional cell
Cell: a = 8.411 Å, b = 8.422 Å, c = 21.683 Å, α = 90.04 °, β = 90.02 °, γ = 119.91 °
Na: neighbours 6 O at 2.29–2.61 Å
Ti: neighbours 6 O at 1.83–2.05 Å
Zn: neighbours 6 O at 1.95–2.18 Å
P: neighbours 4 O at 1.48–1.56 Å
S: neighbours 4 O at 1.44–1.50 Å
O: neighbours 0 to 1 S at 1.44–1.50 Å, 0 to 1 Ti at 1.83–2.05 Å, 0 to 1 P at 1.48–1.56 Å, 0 to 1 Zn at 1.95–2.18 Å, 0 to 1 Na at 2.29–2.61 Å
Volume 443.8 Å³ per formula unit, formation energy -1904 kcal/mol

Ba6CaI14
Space group Cmce (No. 64), 84 atoms in the conventional cell
Cell: a = 23.854 Å, b = 19.217 Å, c = 8.335 Å
Ba ×16 at 0.8453 0.3907 0.6841; neighbours 8 I at 3.26–3.93 Å
Ba ×8 at 0.5000 0.6949 0.7640; neighbours 8 I at 3.42–4.00 Å
Ca ×4 at 0.0000 0.5000 0.5000; neighbours 6 I at 2.98–3.10 Å
I ×16 at 0.9032 0.5613 0.7036; neighbours 1 Ca at 3.10 Å, 3 Ba at 3.46–3.63 Å
I ×8 at 0.7396 0.5000 0.5000; neighbours 4 Ba at 3.62–3.93 Å
I ×8 at 0.7500 0.7276 0.2500; neighbours 2 Ba at 3.26 Å
I ×16 at 0.6035 0.2674 0.5065; neighbours 4 Ba at 3.42–3.71 Å
I ×8 at 0.5000 0.1241 0.2852; neighbours 1 Ca at 2.98 Å, 4 Ba at 3.50–4.00 Å
Volume 955.2 Å³ per formula unit, formation energy -954 kcal/mol

Li3V2H2P4O16
Space group P1 (No. 1), 81 atoms in the conventional cell
Cell: a = 7.767 Å, b = 7.917 Å, c = 13.511 Å, α = 89.62 °, β = 80.30 °, γ = 89.92 °
Li: neighbours 5 O at 1.89–2.45 Å
V: neighbours 6 O at 1.74–2.07 Å
P: neighbours 4 O at 1.49–1.62 Å
H: neighbours 1 O at 1.00–1.03 Å
O: neighbours 1 P at 1.49–1.62 Å, 0 to 2 Li at 1.89–2.45 Å, 0 to 1 V at 1.74–2.07 Å, 0 to 1 H at 1.00–1.03 Å
Volume 273.0 Å³ per formula unit, formation energy -1510 kcal/mol

Li3La5Ti6Nb2O26
Space group P2 (No. 3), 42 atoms in the conventional cell
Cell: a = 5.419 Å, b = 5.435 Å, c = 17.647 Å, β = 98.76 °
Li ×1 at 0.5000 0.2261 0.5000; neighbours 4 O at 2.02–2.10 Å
Li ×1 at 0.0000 0.7583 0.5000; neighbours 4 O at 2.08–2.16 Å
Li ×1 at 0.0000 0.2473 0.5000; neighbours 4 O at 1.92 Å
La ×2 at 0.6004 0.9963 0.2284; neighbours 12 O at 2.51–3.00 Å
La ×2 at 0.8994 0.5027 0.7727; neighbours 12 O at 2.48–3.15 Å
La ×1 at 0.5000 0.0057 0.0000; neighbours 12 O at 2.42–3.04 Å
Ti ×2 at 0.8332 0.0022 0.6471; neighbours 6 O at 1.73–2.32 Å
Ti ×2 at 0.9547 0.9917 0.8904; neighbours 6 O at 1.86–2.03 Å
Ti ×2 at 0.5422 0.4973 0.1094; neighbours 6 O at 1.88–2.00 Å
Nb ×2 at 0.6674 0.5016 0.3534; neighbours 6 O at 1.80–2.31 Å
O ×2 at 0.4089 0.2444 0.3251; neighbours 1 Ti at 1.97 Å, 1 Nb at 1.99 Å, 2 La at 2.52–2.62 Å
O ×2 at 0.3998 0.7415 0.3343; neighbours 1 Nb at 1.94 Å, 1 Ti at 1.96 Å, 2 La at 2.64–2.68 Å
O ×2 at 0.3531 0.8010 0.1067; neighbours 2 Ti at 1.94–1.97 Å, 3 La at 2.42–3.15 Å
O ×2 at 0.2839 0.2821 0.1247; neighbours 2 Ti at 1.88–2.03 Å, 3 La at 2.50–3.04 Å
O ×2 at 0.7971 0.0247 0.5482; neighbours 1 Ti at 1.73 Å, 3 Li at 1.92–2.08 Å
O ×2 at 0.6064 0.5338 0.2216; neighbours 1 Ti at 1.97 Å, 1 Nb at 2.31 Å, 4 La at 2.52–2.92 Å
O ×2 at 0.8850 0.9663 0.7796; neighbours 2 Ti at 1.94–2.32 Å, 4 La at 2.52–2.92 Å
O ×1 at 0.0000 0.0289 0.0000; neighbours 2 Ti at 1.92 Å, 2 La at 2.71 Å
O ×2 at 0.7420 0.4718 0.4561; neighbours 1 Nb at 1.80 Å, 3 Li at 1.93–2.16 Å
O ×2 at 0.7671 0.2109 0.1206; neighbours 2 Ti at 1.95 Å, 3 La at 2.51–2.88 Å
O ×2 at 0.8341 0.7226 0.1099; neighbours 2 Ti at 1.86–2.00 Å, 3 La at 2.63–3.00 Å
O ×2 at 0.0931 0.2544 0.6795; neighbours 1 Ti at 1.99 Å, 1 Nb at 2.01 Å, 2 La at 2.48–2.56 Å
O ×2 at 0.0980 0.7576 0.6662; neighbours 1 Ti at 1.95 Å, 1 Nb at 1.95 Å, 2 La at 2.62–2.69 Å
O ×1 at 0.5000 0.4675 0.0000; neighbours 2 Ti at 1.92 Å, 2 La at 2.51–2.93 Å
Volume 513.7 Å³ per formula unit, formation energy -3246 kcal/mol

Li3Mn4B4O12
Space group P1 (No. 1), 46 atoms in the conventional cell
Cell: a = 7.732 Å, b = 8.061 Å, c = 9.035 Å, α = 67.31 °, β = 66.00 °, γ = 80.52 °
Li ×1 at 0.8685 0.9506 0.1535; neighbours 4 O at 1.86–2.01 Å
Li ×1 at 0.1384 0.0549 0.8516; neighbours 4 O at 1.87–2.05 Å
Li ×1 at 0.3611 0.7891 0.3622; neighbours 4 O at 1.88–2.01 Å
Li ×1 at 0.6341 0.2095 0.6406; neighbours 4 O at 1.85–1.96 Å
Li ×1 at 0.3483 0.4486 0.1551; neighbours 4 O at 1.88–2.07 Å
Li ×1 at 0.6412 0.5423 0.8500; neighbours 4 O at 1.91–1.98 Å
Mn ×1 at 0.8234 0.9312 0.4955; neighbours 5 O at 2.09–2.24 Å
Mn ×1 at 0.9299 0.3257 0.0226; neighbours 5 O at 2.07–2.24 Å
Mn ×1 at 0.4216 0.8276 0.9913; neighbours 5 O at 2.05–2.22 Å
Mn ×1 at 0.1673 0.0838 0.5031; neighbours 5 O at 1.92–2.02 Å
Mn ×1 at 0.3226 0.4199 0.5073; neighbours 5 O at 2.01–2.24 Å
Mn ×1 at 0.0707 0.6849 0.9699; neighbours 5 O at 1.89–2.05 Å
Mn ×1 at 0.5805 0.1615 0.0095; neighbours 5 O at 2.04–2.26 Å
Mn ×1 at 0.6861 0.5770 0.4937; neighbours 5 O at 2.03–2.30 Å
B ×1 at 0.8372 0.9462 0.8204; neighbours 3 O at 1.37–1.38 Å
B ×1 at 0.9225 0.3189 0.6807; neighbours 3 O at 1.34–1.42 Å
B ×1 at 0.4137 0.8212 0.6618; neighbours 3 O at 1.35–1.42 Å
B ×1 at 0.1786 0.0601 0.1740; neighbours 3 O at 1.37 Å
B ×1 at 0.3421 0.4247 0.8359; neighbours 3 O at 1.36–1.39 Å
B ×1 at 0.0780 0.6774 0.3157; neighbours 3 O at 1.35–1.40 Å
B ×1 at 0.5622 0.1641 0.3468; neighbours 3 O at 1.35–1.43 Å
B ×1 at 0.6682 0.5863 0.1620; neighbours 3 O at 1.36–1.40 Å
O ×1 at 0.9047 0.8998 0.9515; neighbours 1 B at 1.38 Å, 2 Li at 1.92–2.05 Å, 1 Mn at 1.97 Å
O ×1 at 0.8293 0.3486 0.8349; neighbours 1 B at 1.38 Å, 1 Li at 1.96 Å, 2 Mn at 2.07–2.26 Å
O ×1 at 0.9523 0.9316 0.6618; neighbours 1 B at 1.38 Å, 2 Mn at 1.92–2.12 Å
O ×1 at 0.9041 0.7682 0.3430; neighbours 1 B at 1.40 Å, 1 Li at 1.86 Å, 2 Mn at 2.11 Å
O ×1 at 0.8478 0.3583 0.5602; neighbours 1 B at 1.34 Å, 1 Li at 1.92 Å, 1 Mn at 2.03 Å
O ×1 at 0.0984 0.2253 0.6575; neighbours 1 B at 1.42 Å, 1 Li at 1.87 Å, 2 Mn at 1.99–2.16 Å
O ×1 at 0.8591 0.5342 0.1210; neighbours 1 B at 1.40 Å, 2 Mn at 1.89–2.09 Å
O ×1 at 0.2910 0.8439 0.8199; neighbours 1 B at 1.42 Å, 1 Li at 1.95 Å, 2 Mn at 1.97–2.12 Å
O ×1 at 0.0778 0.0956 0.3238; neighbours 1 B at 1.37 Å, 2 Mn at 1.97–2.20 Å
O ×1 at 0.1663 0.5093 0.8611; neighbours 1 B at 1.39 Å, 2 Mn at 1.91–2.17 Å
O ×1 at 0.3579 0.8803 0.5261; neighbours 1 B at 1.35 Å, 1 Li at 1.88 Å, 1 Mn at 2.02 Å
O ×1 at 0.1026 0.0988 0.0506; neighbours 1 B at 1.37 Å, 2 Li at 1.87–2.01 Å, 1 Mn at 2.08 Å
O ×1 at 0.4181 0.3859 0.9578; neighbours 1 B at 1.36 Å, 2 Li at 1.88–1.98 Å, 1 Mn at 2.04 Å
O ×1 at 0.1586 0.6303 0.4336; neighbours 1 B at 1.35 Å, 1 Li at 1.93 Å, 1 Mn at 2.01 Å
O ×1 at 0.3530 0.9755 0.1522; neighbours 1 B at 1.38 Å, 1 Li at 1.93 Å, 2 Mn at 2.08–2.13 Å
O ×1 at 0.4362 0.3860 0.6870; neighbours 1 B at 1.37 Å, 1 Li at 1.94 Å, 2 Mn at 2.05–2.30 Å
O ×1 at 0.1716 0.6510 0.1580; neighbours 1 B at 1.39 Å, 1 Li at 1.95 Å, 2 Mn at 2.05–2.22 Å
O ×1 at 0.6572 0.0124 0.8433; neighbours 1 B at 1.37 Å, 1 Li at 1.96 Å, 2 Mn at 2.12–2.17 Å
O ×1 at 0.3807 0.2446 0.3538; neighbours 1 B at 1.43 Å, 2 Mn at 1.94–2.22 Å, 1 Li at 1.99 Å
O ×1 at 0.6160 0.1313 0.4798; neighbours 1 B at 1.35 Å, 1 Li at 1.85 Å, 1 Mn at 2.09 Å
O ×1 at 0.5851 0.7354 0.6575; neighbours 1 B at 1.38 Å, 1 Li at 1.98 Å, 2 Mn at 2.15–2.24 Å
O ×1 at 0.5659 0.6053 0.3191; neighbours 1 B at 1.37 Å, 1 Li at 2.01 Å, 2 Mn at 2.06–2.24 Å
O ×1 at 0.6835 0.1391 0.1949; neighbours 1 B at 1.38 Å, 1 Li at 1.95 Å, 2 Mn at 2.07–2.24 Å
O ×1 at 0.5866 0.6037 0.0484; neighbours 1 B at 1.36 Å, 2 Li at 1.91–2.07 Å, 1 Mn at 2.05 Å
Volume 237.3 Å³ per formula unit, formation energy -1289 kcal/mol